Relaxed crystal structures (computed, ±0.03 eV per atom)

Ce2O3
Space group Ia-3 (No. 206), 80 atoms in the conventional cell
Cell: a = 11.160 Å
Ce ×8 at 0.2500 0.2500 0.2500
Ce ×24 at 0.0000 0.2500 0.9717
O ×48 at 0.6486 0.8788 0.8893
Volume 86.9 Å³ per formula unit, formation energy -18.76 eV per formula unit
Same arrangement of atoms: Lu2O3, Sc2O3, Sr3N2, Y2O3

---

Ce5O9
Space group I-4 (No. 82), 28 atoms in the conventional cell
Cell: a = 8.598 Å, c = 5.533 Å
Ce ×8 at 0.7877 0.3883 0.4733
Ce ×2 at 0.5000 0.5000 0.0000
O ×2 at 0.0000 0.5000 0.2500
O ×8 at 0.4082 0.6936 0.7397
O ×8 at 0.4060 0.7359 0.2510
Volume 204.5 Å³ per formula unit, formation energy -52.77 eV per formula unit

---

Ce2O3
Space group P-3m1 (No. 164), 5 atoms in the conventional cell
Cell: a = 3.860 Å, c = 6.000 Å
Ce ×2 at 0.6667 0.3333 0.7550
O ×2 at 0.6667 0.3333 0.3529
O ×1 at 0.0000 0.0000 0.0000
Volume 77.4 Å³ per formula unit, formation energy -18.76 eV per formula unit
Same arrangement of atoms: Ho2O3, Dy2O3, Be3N2, U2N3


Relaxed crystal structures (±0.03 eV/atom)

### CeP5O14
Space group P1 (No. 1), 40 atoms in the conventional cell
Cell: a = 7.186 Å, b = 8.872 Å, c = 9.196 Å, α = 82.29 °, β = 77.22 °, γ = 69.82 °
Ce ×1; neighbours 8 O at 2.38–2.56 Å
Ce ×1; neighbours 8 O at 2.39–2.51 Å
P ×1; neighbours 4 O at 1.47–1.63 Å
P ×1; neighbours 4 O at 1.46–1.55 Å
P ×1; neighbours 4 O at 1.47–1.63 Å
P ×1; neighbours 4 O at 1.47–1.60 Å
P ×1; neighbours 4 O at 1.46–1.56 Å
P ×1; neighbours 4 O at 1.47–1.64 Å
P ×1; neighbours 4 O at 1.46–1.57 Å
P ×1; neighbours 4 O at 1.47–1.61 Å
P ×1; neighbours 4 O at 1.47–1.63 Å
P ×1; neighbours 4 O at 1.46–1.57 Å
O ×1; neighbours 2 P at 1.55–1.62 Å
O ×1; neighbours 1 P at 1.47 Å, 1 Ce at 2.56 Å
O ×1; neighbours 1 P at 1.47 Å, 1 Ce at 2.51 Å
O ×1; neighbours 2 P at 1.55–1.61 Å
O ×1; neighbours 2 P at 1.55–1.60 Å
O ×1; neighbours 1 P at 1.46 Å, 1 Ce at 2.45 Å
O ×1; neighbours 2 P at 1.56–1.63 Å
O ×1; neighbours 1 P at 1.47 Å, 1 Ce at 2.49 Å
O ×1; neighbours 1 P at 1.47 Å, 1 Ce at 2.49 Å
O ×1; neighbours 2 P at 1.56–1.60 Å
O ×1; neighbours 1 P at 1.47 Å, 1 Ce at 2.41 Å
O ×1; neighbours 1 P at 1.47 Å, 1 Ce at 2.39 Å
O ×1; neighbours 2 P at 1.55–1.62 Å
O ×1; neighbours 1 P at 1.46 Å, 1 Ce at 2.53 Å
O ×1; neighbours 2 P at 1.55–1.64 Å
O ×1; neighbours 1 P at 1.47 Å, 1 Ce at 2.49 Å
O ×1; neighbours 1 P at 1.47 Å, 1 Ce at 2.51 Å
O ×1; neighbours 2 P at 1.55–1.61 Å
O ×1; neighbours 2 P at 1.57–1.61 Å
O ×1; neighbours 1 P at 1.46 Å, 1 Ce at 2.47 Å
O ×1; neighbours 2 P at 1.57–1.61 Å
O ×1; neighbours 1 P at 1.47 Å, 1 Ce at 2.38 Å
O ×1; neighbours 1 P at 1.47 Å, 1 Ce at 2.41 Å
O ×1; neighbours 2 P at 1.55–1.63 Å
O ×1; neighbours 1 P at 1.47 Å, 1 Ce at 2.46 Å
O ×1; neighbours 1 P at 1.47 Å, 1 Ce at 2.51 Å
O ×1; neighbours 2 P at 1.56–1.63 Å
O ×1; neighbours 1 P at 1.46 Å, 1 Ce at 2.44 Å
Volume 267.8 Å³ per formula unit, formation energy -2.658 eV/atom

---

### CePO4
Space group I4_1/amd (No. 141), 24 atoms in the conventional cell
Cell: a = 7.134 Å, c = 6.247 Å
Ce ×4; neighbours 8 O at 2.43–2.49 Å
P ×4; neighbours 4 O at 1.54 Å
O ×16; neighbours 1 P at 1.54 Å, 2 Ce at 2.43–2.49 Å
Volume 79.5 Å³ per formula unit, formation energy -3.361 eV/atom

---

### CePO4
Space group P6_222 (No. 180), 18 atoms in the conventional cell
Cell: a = 7.137 Å, c = 6.395 Å
Ce ×3; neighbours 8 O at 2.43–2.56 Å
P ×3; neighbours 4 O at 1.53 Å
O ×12; neighbours 1 P at 1.53 Å, 2 Ce at 2.43–2.56 Å
Volume 94.0 Å³ per formula unit, formation energy -3.351 eV/atom

---

### CeP3O14
Space group P2_12_12 (No. 18), 72 atoms in the conventional cell
Cell: a = 12.875 Å, b = 12.961 Å, c = 6.545 Å
Ce ×4; neighbours 9 O at 2.29–2.89 Å
P ×4; neighbours 4 O at 1.48–1.59 Å
P ×4; neighbours 4 O at 1.48–1.60 Å
P ×4; neighbours 4 O at 1.49–1.59 Å
O ×4; neighbours 2 P at 1.59 Å
O ×4; neighbours 2 P at 1.59 Å
O ×4; neighbours 2 P at 1.59 Å
O ×4; neighbours 1 P at 1.48 Å, 1 Ce at 2.30 Å
O ×4; neighbours 1 P at 1.49 Å, 1 Ce at 2.33 Å
O ×4; neighbours 1 P at 1.48 Å, 1 Ce at 2.32 Å
O ×4; neighbours 1 P at 1.48 Å, 1 Ce at 2.33 Å
O ×4; neighbours 1 P at 1.49 Å, 1 Ce at 2.29 Å
O ×4; neighbours 1 P at 1.49 Å, 1 Ce at 2.30 Å
O ×4; neighbours 1 O at 1.21 Å
O ×4; neighbours 2 O at 1.33–1.37 Å, 1 Ce at 2.89 Å
O ×4; neighbours 1 O at 1.37 Å, 1 Ce at 2.34 Å
O ×4; neighbours 1 O at 1.33 Å, 1 Ce at 2.45 Å
O ×4; neighbours 1 O at 1.21 Å
Volume 273.0 Å³ per formula unit, formation energy -1.978 eV/atom

---

### CeP5O14
Space group Pmna (No. 53), 80 atoms in the conventional cell
Cell: a = 13.091 Å, b = 8.775 Å, c = 9.040 Å
Ce ×4; neighbours 8 O at 2.42–2.52 Å
P ×4; neighbours 4 O at 1.47–1.61 Å
P ×8; neighbours 4 O at 1.46–1.56 Å
P ×4; neighbours 4 O at 1.47–1.61 Å
P ×4; neighbours 4 O at 1.47–1.60 Å
O ×8; neighbours 1 P at 1.47 Å, 1 Ce at 2.42 Å
O ×8; neighbours 1 P at 1.46 Å, 1 Ce at 2.51 Å
O ×4; neighbours 1 P at 1.48 Å, 1 Ce at 2.52 Å
O ×8; neighbours 2 P at 1.56–1.61 Å
O ×8; neighbours 2 P at 1.55–1.61 Å
O ×8; neighbours 2 P at 1.56–1.60 Å
O ×8; neighbours 1 P at 1.47 Å, 1 Ce at 2.43 Å
O ×4; neighbours 1 P at 1.47 Å, 1 Ce at 2.50 Å
Volume 259.6 Å³ per formula unit, formation energy -2.667 eV/atom

---

### CeP3O9
Space group C222_1 (No. 20), 52 atoms in the conventional cell
Cell: a = 8.570 Å, b = 11.195 Å, c = 7.315 Å
Ce ×4; neighbours 8 O at 2.39–2.70 Å
P ×8; neighbours 4 O at 1.47–1.60 Å
P ×4; neighbours 4 O at 1.50–1.57 Å
O ×8; neighbours 2 P at 1.57–1.60 Å
O ×8; neighbours 1 P at 1.50 Å, 2 Ce at 2.46–2.70 Å
O ×8; neighbours 1 P at 1.47 Å, 1 Ce at 2.39 Å
O ×8; neighbours 1 P at 1.48 Å, 1 Ce at 2.40 Å
O ×4; neighbours 2 P at 1.59 Å
Volume 175.5 Å³ per formula unit, formation energy -2.845 eV/atom